# Crystal structures (computed, machine-learned potential, ±0.05 eV per atom)

Mg6NbGa
Space group Amm2 (No. 38), 16 atoms in the conventional cell
Cell: a = 4.931 Å, b = 5.929 Å, c = 10.942 Å
Mg ×4 at 0.5000 0.2492 0.4223; neighbours 8 Mg at 2.95–3.08 Å, 2 Ga at 3.07–3.15 Å, 2 Nb at 3.09–3.14 Å
Mg ×4 at 0.0000 0.7586 0.0818; neighbours 8 Mg at 2.86–3.19 Å, 2 Nb at 3.03 Å, 2 Ga at 3.05 Å
Mg ×2 at 0.0000 0.0000 0.3259; neighbours 10 Mg at 2.96–3.19 Å, 2 Nb at 2.97 Å
Mg ×2 at 0.0000 0.5000 0.3229; neighbours 10 Mg at 2.96–3.17 Å, 2 Ga at 2.99 Å
Nb ×2 at 0.5000 0.0000 0.1747; neighbours 2 Ga at 2.97 Å, 10 Mg at 2.97–3.14 Å
Ga ×2 at 0.5000 0.5000 0.1683; neighbours 2 Nb at 2.97 Å, 10 Mg at 2.99–3.15 Å
Volume 160.0 Å³ per formula unit, formation energy 0.73 eV per formula unit

---

Mg14NbGa
Space group Amm2 (No. 38), 32 atoms in the conventional cell
Cell: a = 10.148 Å, b = 6.140 Å, c = 10.917 Å
Mg ×2 at 0.0000 0.5000 0.6674; neighbours 12 Mg at 3.07–3.17 Å
Mg ×2 at 0.0000 0.0000 0.6670; neighbours 12 Mg at 3.07–3.19 Å
Mg ×4 at 0.5000 0.7520 0.4179; neighbours 8 Mg at 3.04–3.10 Å, 2 Nb at 3.10–3.16 Å, 2 Ga at 3.13 Å
Mg ×4 at 0.0000 0.7504 0.4187; neighbours 12 Mg at 3.07–3.20 Å
Mg ×8 at 0.2594 0.7460 0.5845; neighbours 1 Nb at 3.02 Å, 10 Mg at 3.02–3.20 Å, 1 Ga at 3.04 Å
Mg ×4 at 0.2538 0.0000 0.3283; neighbours 1 Nb at 3.04 Å, 11 Mg at 3.06–3.20 Å
Mg ×4 at 0.2531 0.5000 0.3301; neighbours 1 Ga at 3.07 Å, 11 Mg at 3.07–3.16 Å
Nb ×2 at 0.5000 0.5000 0.6704; neighbours 10 Mg at 3.02–3.16 Å, 2 Ga at 3.07 Å
Ga ×2 at 0.5000 0.0000 0.6681; neighbours 10 Mg at 3.04–3.14 Å, 2 Nb at 3.07 Å
Volume 340.1 Å³ per formula unit, formation energy 0.78 eV per formula unit

---

Mg14NbGa
Space group P-6m2 (No. 187), 16 atoms in the conventional cell
Cell: a = 6.265 Å, c = 10.027 Å
Mg ×3 at 0.6714 0.8357 0.0000; neighbours 10 Mg at 3.08–3.18 Å, 2 Nb at 3.13 Å
Mg ×3 at 0.6652 0.8326 0.5000; neighbours 10 Mg at 3.12–3.15 Å, 2 Ga at 3.13 Å
Mg ×6 at 0.8261 0.1739 0.2492; neighbours 10 Mg at 3.00–3.27 Å, 1 Nb at 3.04 Å, 1 Ga at 3.05 Å
Mg ×2 at 0.3333 0.6667 0.2465; neighbours 12 Mg at 3.08–3.13 Å
Nb ×1 at 0.6667 0.3333 0.0000; neighbours 12 Mg at 3.04–3.13 Å
Ga ×1 at 0.6667 0.3333 0.5000; neighbours 12 Mg at 3.05–3.13 Å
Volume 340.9 Å³ per formula unit, formation energy 0.79 eV per formula unit

---

# Crystal structures (±5 kJ/mol per atom)

MgGa2Nb2O8
Space group Cm (No. 8), 26 atoms in the conventional cell
Cell: a = 13.343 Å, b = 3.763 Å, c = 6.751 Å, β = 110.69 °
Mg ×2 at 0.8098 0.5000 0.4895
Nb ×2 at 0.5941 0.5000 0.1742
Nb ×2 at 0.9133 0.0000 0.8445
Ga ×2 at 0.6842 0.5000 0.7765
Ga ×2 at 0.8027 0.0000 0.1812
O ×2 at 0.8530 0.0000 0.4923
O ×2 at 0.6635 0.5000 0.4967
O ×2 at 0.9401 0.0000 0.1563
O ×2 at 0.5635 0.5000 0.8493
O ×2 at 0.7633 0.5000 0.1734
O ×2 at 0.7438 0.0000 0.8642
O ×2 at 0.8758 0.5000 0.8054
O ×2 at 0.6258 0.0000 0.1665
Volume 158.6 Å³ per formula unit, formation energy -3098 kJ/mol

MgNdGa
Space group P-62m (No. 189), 9 atoms in the conventional cell
Cell: a = 7.408 Å, c = 4.483 Å
Nd ×3 at 0.0000 0.4234 0.0000
Mg ×3 at 0.0000 0.7564 0.5000
Ga ×2 at 0.6667 0.3333 0.5000
Ga ×1 at 0.0000 0.0000 0.0000
Volume 71.0 Å³ per formula unit, formation energy -160 kJ/mol

Mg6NiGa
Space group Amm2 (No. 38), 16 atoms in the conventional cell
Cell: a = 4.745 Å, b = 6.177 Å, c = 10.375 Å
Mg ×4 at 0.0000 0.2517 0.0861
Mg ×4 at 0.5000 0.2398 0.9108
Mg ×2 at 0.5000 0.5000 0.1733
Mg ×2 at 0.5000 0.5000 0.6681
Ga ×2 at 0.0000 0.5000 0.8338
Ni ×2 at 0.0000 0.5000 0.3319
Volume 152.1 Å³ per formula unit, formation energy 2 kJ/mol

Mg14NiGa
Space group P-6m2 (No. 187), 16 atoms in the conventional cell
Cell: a = 6.217 Å, c = 9.904 Å
Mg ×3 at 0.6630 0.8315 0.0000
Mg ×3 at 0.6683 0.8341 0.5000
Mg ×6 at 0.8276 0.1724 0.2412
Mg ×2 at 0.3333 0.6667 0.2521
Ga ×1 at 0.6667 0.3333 0.5000
Ni ×1 at 0.6667 0.3333 0.0000
Volume 331.5 Å³ per formula unit, formation energy 8 kJ/mol

MgGa2O4
Space group R3m (No. 160), 42 atoms in the conventional cell
Cell: a = 5.857 Å, c = 14.305 Å
Mg ×3 at 0.3333 0.6667 0.5453
Mg ×3 at 0.3333 0.6667 0.1685
Ga ×9 at 0.6586 0.8293 0.3321
Ga ×3 at 0.3333 0.6667 0.7868
O ×9 at 0.4878 0.5122 0.2576
O ×3 at 0.3333 0.6667 0.4086
O ×3 at 0.3333 0.6667 0.9216
O ×9 at 0.6491 0.8246 0.0779
Volume 70.8 Å³ per formula unit, formation energy -1712 kJ/mol

MgGa2O4
Space group Cm (No. 8), 112 atoms in the conventional cell
Cell: a = 10.088 Å, b = 5.870 Å, c = 19.310 Å, β = 99.90 °
Mg ×2 at 0.5051 0.5000 0.0016
Mg ×2 at 0.7548 0.5000 0.7479
Mg ×2 at 0.2835 0.5000 0.8438
Mg ×2 at 0.5325 0.5000 0.5922
Mg ×2 at 0.7810 0.5000 0.3434
Mg ×2 at 0.6561 0.5000 0.4679
Mg ×2 at 0.0319 0.5000 0.0948
Mg ×2 at 0.9054 0.5000 0.2186
Ga ×2 at 0.8060 0.5000 0.9387
Ga ×2 at 0.0569 0.5000 0.6885
Ga ×2 at 0.0070 0.5000 0.4999
Ga ×2 at 0.1569 0.5000 0.9723
Ga ×4 at 0.0289 0.7560 0.8437
Ga ×2 at 0.2570 0.5000 0.2532
Ga ×2 at 0.4073 0.5000 0.7214
Ga ×2 at 0.3056 0.5000 0.4346
Ga ×4 at 0.7804 0.2530 0.5919
Ga ×2 at 0.5548 0.5000 0.1851
Ga ×4 at 0.0310 0.2501 0.3431
Ga ×4 at 0.7798 0.7528 0.0946
O ×4 at 0.2095 0.7364 0.9056
O ×2 at 0.0912 0.5000 0.7868
O ×2 at 0.9750 0.5000 0.9050
O ×4 at 0.9603 0.2362 0.6552
O ×2 at 0.5842 0.5000 0.7832
O ×2 at 0.3406 0.5000 0.5354
O ×4 at 0.8561 0.2319 0.7823
O ×2 at 0.4725 0.5000 0.8994
O ×2 at 0.2262 0.5000 0.6548
O ×2 at 0.8424 0.5000 0.5331
O ×4 at 0.2093 0.2414 0.4030
O ×2 at 0.5903 0.5000 0.2851
O ×4 at 0.1023 0.2434 0.5330
O ×2 at 0.7226 0.5000 0.6450
O ×2 at 0.4726 0.5000 0.4028
O ×2 at 0.0895 0.5000 0.2850
O ×4 at 0.9585 0.7419 0.1533
O ×2 at 0.8409 0.5000 0.0364
O ×4 at 0.8533 0.7409 0.2848
O ×2 at 0.9718 0.5000 0.4013
O ×2 at 0.7212 0.5000 0.1527
O ×2 at 0.3318 0.5000 0.0352
O ×4 at 0.1071 0.7294 0.0341
O ×2 at 0.2215 0.5000 0.1553
Volume 70.4 Å³ per formula unit, formation energy -1724 kJ/mol

MgGa2O4
Space group Cm (No. 8), 168 atoms in the conventional cell
Cell: a = 10.074 Å, b = 5.873 Å, c = 28.484 Å, β = 90.14 °
Mg: neighbours 4 to 6 O at 1.93–2.07 Å
Ga: neighbours 4 to 6 O at 1.84–2.06 Å
O: neighbours 2 to 4 Ga at 1.84–2.06 Å, 0 to 2 Mg at 1.93–2.07 Å
Volume 70.2 Å³ per formula unit, formation energy -1726 kJ/mol

MgGa2O4
Space group Fd-3m (No. 227), 56 atoms in the conventional cell, origin choice 2
Cell: a = 8.308 Å
Mg ×8 at 0.6250 0.1250 0.6250
Ga ×16 at 0.5000 0.2500 0.2500
O ×32 at 0.2387 0.7387 0.2387
Volume 71.7 Å³ per formula unit, formation energy -1721 kJ/mol